Crystal structures (calculated, ±0.03 eV/atom)

### KLiHo2Mo4O16
Space group C2/c (No. 15), 96 atoms in the conventional cell
Cell: a = 5.163 Å, b = 12.491 Å, c = 19.240 Å, β = 93.07 °
K ×4; neighbours 10 O at 2.65–3.11 Å
Li ×4; neighbours 4 O at 2.00–2.04 Å
Ho ×8; neighbours 8 O at 2.27–2.45 Å
Mo ×8; neighbours 5 O at 1.73–2.49 Å
Mo ×8; neighbours 4 O at 1.73–1.85 Å
O ×8; neighbours 1 Mo at 1.84 Å, 2 Ho at 2.34–2.45 Å
O ×8; neighbours 2 Mo at 1.74–2.49 Å, 1 K at 2.66 Å
O ×8; neighbours 1 Mo at 1.82 Å, 2 Ho at 2.38–2.41 Å
O ×8; neighbours 1 Mo at 1.85 Å, 2 Ho at 2.32–2.36 Å
O ×8; neighbours 1 Mo at 1.73 Å, 1 Li at 2.00 Å, 1 K at 2.97 Å
O ×8; neighbours 1 Mo at 1.75 Å, 1 Ho at 2.36 Å, 1 K at 3.11 Å
O ×8; neighbours 1 Mo at 1.78 Å, 1 Ho at 2.27 Å, 1 K at 3.04 Å
O ×8; neighbours 1 Mo at 1.73 Å, 1 Li at 2.04 Å, 1 K at 2.65 Å
Volume 309.8 Å³ per formula unit, formation energy -2.559 eV/atom

### K4MgHo2Nb10O30
Space group P1 (No. 1), 47 atoms in the conventional cell
Cell: a = 3.910 Å, b = 12.512 Å, c = 12.640 Å, α = 89.40 °, β = 89.97 °, γ = 90.00 °
K ×1; neighbours 12 O at 2.82–3.44 Å
K ×1; neighbours 11 O at 2.80–3.21 Å
K ×1; neighbours 12 O at 2.80–3.52 Å
K ×1; neighbours 12 O at 2.85–3.46 Å
Ho ×1; neighbours 12 O at 2.32–3.19 Å
Ho ×1; neighbours 9 O at 2.29–2.61 Å
Mg ×1; neighbours 7 O at 2.07–2.45 Å
Nb ×1; neighbours 6 O at 1.93–1.99 Å
Nb ×1; neighbours 6 O at 1.83–2.09 Å
Nb ×1; neighbours 6 O at 1.87–2.10 Å
Nb ×1; neighbours 6 O at 1.84–2.08 Å
Nb ×1; neighbours 6 O at 1.93–2.10 Å
Nb ×1; neighbours 6 O at 1.96–2.03 Å
Nb ×1; neighbours 6 O at 1.85–2.11 Å
Nb ×1; neighbours 6 O at 1.83–2.20 Å
Nb ×1; neighbours 6 O at 1.89–2.06 Å
Nb ×1; neighbours 6 O at 1.89–2.15 Å
O ×1; neighbours 2 Nb at 1.98 Å, 1 Ho at 2.32 Å, 1 K at 3.18 Å
O ×1; neighbours 2 Nb at 1.97 Å, 1 Mg at 2.09 Å, 1 Ho at 3.14 Å, 2 K at 3.19–3.44 Å
O ×1; neighbours 2 Nb at 1.97 Å, 1 Ho at 2.45 Å, 1 K at 3.17 Å
O ×1; neighbours 2 Nb at 1.98 Å, 1 Ho at 2.61 Å, 2 K at 3.20–3.46 Å
O ×1; neighbours 2 Nb at 1.99–2.00 Å, 1 Ho at 2.57 Å, 1 K at 3.17 Å
O ×1; neighbours 2 Nb at 2.00 Å, 1 Ho at 2.42 Å, 2 K at 3.21–3.52 Å
O ×1; neighbours 2 Nb at 1.97 Å, 1 Mg at 2.07 Å, 1 K at 3.06 Å
O ×1; neighbours 2 Nb at 1.98 Å, 1 Ho at 2.29 Å, 1 K at 3.25 Å
O ×1; neighbours 2 Nb at 1.95 Å, 2 K at 2.80 Å
O ×1; neighbours 2 Nb at 1.96 Å, 2 K at 2.82 Å
O ×1; neighbours 2 Nb at 2.06–2.08 Å, 2 Mg at 2.38 Å, 2 K at 2.91–2.96 Å
O ×1; neighbours 2 Nb at 1.92–1.98 Å, 2 K at 2.80–2.83 Å
O ×1; neighbours 2 Nb at 1.96 Å, 1 Mg at 2.12 Å, 2 K at 3.04–3.15 Å
O ×1; neighbours 2 Nb at 1.83–2.09 Å, 2 K at 2.92–3.08 Å
O ×1; neighbours 2 Nb at 2.06–2.10 Å, 2 Ho at 2.37 Å
O ×1; neighbours 2 Nb at 1.95–2.10 Å, 2 Ho at 2.57 Å
O ×1; neighbours 2 Nb at 1.99–2.01 Å, 2 Ho at 2.64 Å, 2 K at 3.19 Å
O ×1; neighbours 2 Nb at 2.03–2.15 Å, 2 Ho at 2.41 Å
O ×1; neighbours 2 Nb at 1.84–2.11 Å, 2 K at 2.99 Å, 2 Ho at 3.18 Å
O ×1; neighbours 2 Nb at 1.93–2.20 Å, 2 Ho at 2.57 Å
O ×1; neighbours 2 Nb at 1.89–1.99 Å, 2 K at 2.96–3.01 Å
O ×1; neighbours 2 Nb at 1.99 Å, 2 Ho at 2.59 Å, 2 K at 3.26–3.29 Å
O ×1; neighbours 2 Nb at 1.87–1.97 Å, 2 K at 2.90 Å
O ×1; neighbours 2 Nb at 1.93–2.02 Å, 2 Mg at 2.45 Å, 2 K at 2.98 Å
O ×1; neighbours 2 Nb at 1.93–1.96 Å, 2 K at 2.95–2.99 Å
O ×1; neighbours 2 Nb at 1.88–1.98 Å, 2 K at 2.85–2.91 Å
O ×1; neighbours 2 Nb at 1.85–2.08 Å, 2 K at 2.85–2.87 Å
O ×1; neighbours 2 Nb at 1.83–2.07 Å, 2 K at 2.82–2.86 Å
O ×1; neighbours 2 Nb at 1.99–2.00 Å, 2 K at 2.93 Å
O ×1; neighbours 2 Nb at 1.89–1.99 Å, 2 K at 2.96 Å
Volume 618.4 Å³ per formula unit, formation energy -2.909 eV/atom

### K2HoNb5O15
Space group P1 (No. 1), 46 atoms in the conventional cell
Cell: a = 3.889 Å, b = 12.424 Å, c = 12.699 Å, α = 90.01 °, β = 90.07 °, γ = 90.01 °
K ×1; neighbours 12 O at 2.79–3.45 Å
K ×1; neighbours 12 O at 2.79–3.41 Å
K ×1; neighbours 12 O at 2.78–3.46 Å
K ×1; neighbours 12 O at 2.79–3.41 Å
Ho ×1; neighbours 10 O at 2.32–2.90 Å
Ho ×1; neighbours 10 O at 2.32–2.89 Å
Nb ×1; neighbours 6 O at 1.82–2.10 Å
Nb ×1; neighbours 6 O at 1.82–2.09 Å
Nb ×1; neighbours 6 O at 1.84–2.14 Å
Nb ×1; neighbours 6 O at 1.81–2.26 Å
Nb ×1; neighbours 6 O at 1.86–2.08 Å
Nb ×1; neighbours 6 O at 1.84–2.14 Å
Nb ×1; neighbours 6 O at 1.84–2.24 Å
Nb ×1; neighbours 6 O at 1.81–2.25 Å
Nb ×1; neighbours 6 O at 1.85–2.08 Å
Nb ×1; neighbours 6 O at 1.84–2.24 Å
O ×1; neighbours 2 Nb at 1.89–2.03 Å, 1 Ho at 2.90 Å, 2 K at 3.04–3.41 Å
O ×1; neighbours 2 Nb at 2.00 Å, 1 Ho at 2.32 Å, 1 K at 3.25 Å
O ×1; neighbours 2 Nb at 1.88–2.06 Å, 1 Ho at 2.72 Å, 1 K at 3.09 Å
O ×1; neighbours 2 Nb at 1.90–2.02 Å, 1 Ho at 2.89 Å, 2 K at 3.04–3.41 Å
O ×1; neighbours 2 Nb at 1.97–2.00 Å, 1 Ho at 2.34 Å, 2 K at 3.35–3.46 Å
O ×1; neighbours 2 Nb at 1.99 Å, 1 Ho at 2.32 Å, 1 K at 3.25 Å
O ×1; neighbours 2 Nb at 1.88–2.06 Å, 1 Ho at 2.72 Å, 1 K at 3.09 Å
O ×1; neighbours 2 Nb at 1.96–2.01 Å, 1 Ho at 2.34 Å, 2 K at 3.35–3.45 Å
O ×1; neighbours 2 Nb at 1.88–2.07 Å, 2 K at 2.79–2.83 Å
O ×1; neighbours 2 Nb at 1.84–2.14 Å, 2 K at 2.80–2.82 Å
O ×1; neighbours 2 Nb at 1.88–2.07 Å, 2 K at 2.79–2.84 Å
O ×1; neighbours 2 Nb at 1.84–2.14 Å, 2 K at 2.79–2.83 Å
O ×1; neighbours 2 Nb at 1.82–2.09 Å, 2 K at 2.94–3.16 Å
O ×1; neighbours 2 Nb at 1.82–2.09 Å, 2 K at 2.94–3.16 Å
O ×1; neighbours 2 Nb at 1.94–2.24 Å, 2 Ho at 2.47–2.50 Å
O ×1; neighbours 2 Nb at 1.95–2.26 Å, 2 Ho at 2.44–2.46 Å
O ×1; neighbours 2 Nb at 1.84–2.08 Å, 2 K at 2.87–2.95 Å
O ×1; neighbours 2 Nb at 1.94–2.24 Å, 2 Ho at 2.45–2.52 Å
O ×1; neighbours 2 Nb at 1.98–2.05 Å, 2 Ho at 2.56–2.59 Å, 2 K at 3.35–3.39 Å
O ×1; neighbours 2 Nb at 1.95–2.25 Å, 2 Ho at 2.42–2.47 Å
O ×1; neighbours 2 Nb at 1.84–2.08 Å, 2 K at 2.87–2.94 Å
O ×1; neighbours 2 Nb at 1.98–2.05 Å, 2 Ho at 2.54–2.62 Å, 2 K at 3.33–3.41 Å
O ×1; neighbours 2 Nb at 1.84–2.04 Å, 2 K at 2.89 Å
O ×1; neighbours 2 Nb at 1.81–2.10 Å, 2 K at 2.86–2.90 Å
O ×1; neighbours 2 Nb at 1.86–2.05 Å, 2 K at 2.97–3.05 Å
O ×1; neighbours 2 Nb at 1.84–2.03 Å, 2 K at 2.86–2.92 Å
O ×1; neighbours 2 Nb at 1.91–1.99 Å, 2 K at 2.78–2.83 Å
O ×1; neighbours 2 Nb at 1.81–2.09 Å, 2 K at 2.85–2.91 Å
O ×1; neighbours 2 Nb at 1.85–2.05 Å, 2 K at 2.98–3.03 Å
O ×1; neighbours 2 Nb at 1.91–1.99 Å, 2 K at 2.79–2.82 Å
Volume 306.8 Å³ per formula unit, formation energy -2.950 eV/atom

### KHoO3
Space group Pm-3m (No. 221), 5 atoms in the conventional cell
Cell: a = 4.365 Å
K ×1; neighbours 12 O at 3.09 Å
Ho ×1; neighbours 6 O at 2.18 Å
O ×3; neighbours 2 Ho at 2.18 Å, 4 K at 3.09 Å
Volume 83.2 Å³ per formula unit, formation energy -2.012 eV/atom
Same arrangement of atoms: NiAcO3, RbCaF3, BiGeO3, LaZrO3

### K3HoP2O8
Space group P2_1/m (No. 11), 28 atoms in the conventional cell
Cell: a = 7.327 Å, b = 5.582 Å, c = 9.313 Å, β = 90.73 °
K ×2; neighbours 10 O at 2.65–3.07 Å
K ×2; neighbours 11 O at 2.57–3.22 Å
K ×2; neighbours 9 O at 2.65–2.97 Å
Ho ×2; neighbours 9 O at 2.24–3.21 Å
P ×2; neighbours 4 O at 1.53 Å
P ×2; neighbours 4 O at 1.52–1.54 Å
O ×2; neighbours 1 P at 1.53 Å, 3 Ho at 2.35–3.21 Å, 1 K at 2.57 Å
O ×2; neighbours 1 P at 1.54 Å, 1 Ho at 2.50 Å, 4 K at 2.65–3.01 Å
O ×4; neighbours 1 P at 1.54 Å, 1 Ho at 2.33 Å, 4 K at 2.73–3.22 Å
O ×4; neighbours 1 P at 1.54 Å, 1 Ho at 2.24 Å, 4 K at 2.78–3.07 Å
O ×2; neighbours 1 P at 1.54 Å, 1 Ho at 2.39 Å, 4 K at 2.68–3.07 Å
O ×2; neighbours 1 P at 1.52 Å, 5 K at 2.65–2.94 Å
Volume 190.4 Å³ per formula unit, formation energy -2.934 eV/atom

### KHoP4O12
Space group C2/c (No. 15), 72 atoms in the conventional cell
Cell: a = 7.751 Å, b = 12.204 Å, c = 10.373 Å, β = 111.00 °
K ×4; neighbours 10 O at 2.71–3.34 Å
Ho ×4; neighbours 8 O at 2.32–2.38 Å
P ×8; neighbours 4 O at 1.47–1.60 Å
P ×8; neighbours 4 O at 1.48–1.60 Å
O ×8; neighbours 2 P at 1.59 Å, 1 K at 2.88 Å
O ×8; neighbours 1 P at 1.49 Å, 1 Ho at 2.34 Å, 1 K at 2.71 Å
O ×8; neighbours 1 P at 1.47 Å, 1 Ho at 2.37 Å, 1 K at 3.29 Å
O ×8; neighbours 1 P at 1.48 Å, 1 Ho at 2.38 Å, 1 K at 2.90 Å
O ×8; neighbours 2 P at 1.58–1.60 Å
O ×8; neighbours 1 P at 1.49 Å, 1 Ho at 2.32 Å, 1 K at 3.34 Å
Volume 229.0 Å³ per formula unit, formation energy -2.787 eV/atom